# Crystal structures (computed, machine-learned potential, ±0.03 eV per atom)

### LaSe3
Space group P6_3mc (No. 186), 8 atoms in the conventional cell
Cell: a = 5.855 Å, c = 7.022 Å
La ×2; neighbours 9 Se at 3.07 Å
Se ×6; neighbours 3 La at 3.07 Å
Volume 104.2 Å³ per formula unit, formation energy -4.91 eV per formula unit

### LaSe
Space group Fm-3m (No. 225), 8 atoms in the conventional cell
Cell: a = 6.042 Å
La ×4; neighbours 6 Se at 3.02 Å
Se ×4; neighbours 6 La at 3.02 Å
Volume 55.1 Å³ per formula unit, formation energy -4.42 eV per formula unit

### La39Se56
Space group P1 (No. 1), 95 atoms in the conventional cell
Cell: a = 7.803 Å, b = 7.810 Å, c = 44.848 Å, α = 93.08 °, β = 93.46 °, γ = 109.48 °
La: neighbours 8 Se at 2.87–3.57 Å
Se: neighbours 5 to 6 La at 2.87–3.57 Å
Volume 2564.0 Å³ per formula unit, formation energy -215.79 eV per formula unit

### LaSe2
Space group P2_1/c (No. 14), 12 atoms in the conventional cell
Cell: a = 8.538 Å, b = 4.240 Å, c = 8.457 Å, β = 90.08 °
La ×4; neighbours 9 Se at 3.00–3.28 Å
Se ×4; neighbours 1 Se at 2.46 Å, 4 La at 3.03–3.28 Å
Se ×4; neighbours 5 La at 3.00–3.21 Å
Volume 76.5 Å³ per formula unit, formation energy -6.02 eV per formula unit

### SrLa8Se12
Space group Cc (No. 9), 84 atoms in the conventional cell
Cell: a = 12.759 Å, b = 12.765 Å, c = 14.963 Å, β = 115.23 °
Sr ×4; neighbours 8 Se at 3.07–3.25 Å
La ×4; neighbours 8 Se at 3.04–3.22 Å
La ×4; neighbours 8 Se at 3.03–3.23 Å
La ×4; neighbours 8 Se at 3.05–3.22 Å
La ×4; neighbours 8 Se at 3.05–3.21 Å
La ×4; neighbours 8 Se at 3.05–3.22 Å
La ×4; neighbours 8 Se at 3.03–3.22 Å
La ×4; neighbours 8 Se at 3.03–3.23 Å
La ×4; neighbours 8 Se at 3.03–3.21 Å
Se ×4; neighbours 5 La at 3.03–3.21 Å, 1 Sr at 3.25 Å
Se ×4; neighbours 5 La at 3.03–3.22 Å, 1 Sr at 3.25 Å
Se ×4; neighbours 5 La at 3.04–3.20 Å, 1 Sr at 3.07 Å
Se ×4; neighbours 5 La at 3.04–3.19 Å, 1 Sr at 3.08 Å
Se ×4; neighbours 6 La at 3.05–3.23 Å
Se ×4; neighbours 6 La at 3.04–3.22 Å
Se ×4; neighbours 5 La at 3.04–3.20 Å, 1 Sr at 3.08 Å
Se ×4; neighbours 5 La at 3.03–3.21 Å, 1 Sr at 3.25 Å
Se ×4; neighbours 6 La at 3.05–3.19 Å
Se ×4; neighbours 5 La at 3.04–3.18 Å, 1 Sr at 3.07 Å
Se ×4; neighbours 6 La at 3.04–3.23 Å
Se ×4; neighbours 5 La at 3.03–3.22 Å, 1 Sr at 3.24 Å
Volume 551.1 Å³ per formula unit, formation energy -48.10 eV per formula unit

### SrLa2Se4
Space group I-42d (No. 122), 28 atoms in the conventional cell
Cell: a = 9.066 Å, c = 9.064 Å
Sr ×4; neighbours 8 Se at 3.08–3.25 Å
La ×8; neighbours 8 Se at 3.02–3.22 Å
Se ×16; neighbours 4 La at 3.02–3.22 Å, 2 Sr at 3.08–3.25 Å
Volume 186.3 Å³ per formula unit, formation energy -16.43 eV per formula unit